# Crystal structures (computed, ±1.2 kcal/mol per atom)

### Cr3CP
Space group Cmcm (No. 63), 20 atoms in the conventional cell
Cell: a = 2.975 Å, b = 9.875 Å, c = 7.297 Å
Cr ×8 at 0.5000 0.3701 0.4446
Cr ×4 at 0.5000 0.0572 0.2500
P ×4 at 0.0000 0.2418 0.2500
C ×4 at 0.5000 0.0000 0.5000
Volume 53.6 Å³ per formula unit, formation energy -31 kcal/mol

---

### V3H5O8
Space group P1 (No. 1), 16 atoms in the conventional cell
Cell: a = 2.974 Å, b = 4.880 Å, c = 10.018 Å, α = 76.81 °, β = 81.80 °, γ = 89.76 °
V ×1 at 0.9645 0.5339 0.9910
V ×1 at 0.8208 0.6415 0.3685
V ×1 at 0.1870 0.3968 0.6434
H ×1 at 0.5098 0.0873 0.9973
H ×1 at 0.1172 0.3439 0.2126
H ×1 at 0.3248 0.0621 0.3759
H ×1 at 0.6279 0.0017 0.7748
H ×1 at 0.7041 0.8530 0.6036
O ×1 at 0.5660 0.7786 0.9464
O ×1 at 0.4693 0.2581 0.0319
O ×1 at 0.9492 0.5147 0.1874
O ×1 at 0.1058 0.4636 0.8012
O ×1 at 0.3410 0.9168 0.3218
O ×1 at 0.6709 0.1122 0.6790
O ×1 at 0.7187 0.6741 0.5718
O ×1 at 0.2807 0.3767 0.4468
Volume 140.0 Å³ per formula unit, formation energy -667 kcal/mol

---

### Na9Sn4
Space group P6_3/mmc (No. 194), 26 atoms in the conventional cell
Cell: a = 5.362 Å, c = 28.683 Å
Na ×2 at 0.6667 0.3333 0.2500
Na ×4 at 0.3333 0.6667 0.0925
Na ×4 at 0.0000 0.0000 0.3203
Na ×4 at 0.3333 0.6667 0.8661
Na ×4 at 0.3333 0.6667 0.9816
Sn ×4 at 0.3333 0.6667 0.2988
Sn ×4 at 0.0000 0.0000 0.4486
Volume 357.0 Å³ per formula unit, formation energy -62 kcal/mol